MgNi4Sb4S4 polymorphs (calculated, machine-learned potential, ±7 meV/atom)

A) R3, 233.9 Å³ per formula unit, energy above the lowest 2 meV/atom
   Mg: 3 S at 2.44 Å
   Ni: 2 to 3 S at 2.27–2.37 Å, 3 Sb at 2.53–2.62 Å
   Sb: 3 Ni at 2.53–2.62 Å, 1 S at 2.60–2.62 Å
   S: 2 to 3 Ni at 2.27–2.37 Å, 0 to 1 Mg at 2.44 Å, 1 Sb at 2.60–2.62 Å
B) P1, 236.1 Å³ per formula unit, energy above the lowest 0 meV/atom
   Mg: 2 S at 2.37 Å, 1 Sb at 2.69 Å
   Ni: 2 to 3 S at 2.22–2.42 Å, 2 to 3 Sb at 2.44–2.67 Å
   Sb: 0 to 1 S at 2.55–2.57 Å, 2 to 3 Ni at 2.44–2.67 Å, 0 to 1 Sb at 3.13 Å, 0 to 1 Mg at 2.69 Å
   S: 2 to 3 Ni at 2.22–2.42 Å, 0 to 1 Sb at 2.55–2.57 Å, 0 to 1 Mg at 2.37 Å

Crystal structures (±5 kJ/mol per atom)

SmNiSb
Space group P-6m2 (No. 187), 3 atoms in the conventional cell
Cell: a = 4.305 Å, c = 4.062 Å
Sm ×1; neighbours 6 Sb at 3.21 Å, 6 Ni at 3.21 Å, 8 Sm at 4.06–4.31 Å
Ni ×1; neighbours 3 Sb at 2.49 Å, 6 Sm at 3.21 Å
Sb ×1; neighbours 3 Ni at 2.49 Å, 6 Sm at 3.21 Å
Volume 65.2 Å³ per formula unit, formation energy -280 kJ/mol
Same arrangement of atoms: CaAgP, TbZnSi, NdCuSi, PrAgSi

---

Ni4Sn3Sb9
Space group Cm (No. 8), 32 atoms in the conventional cell
Cell: a = 12.791 Å, b = 9.141 Å, c = 9.025 Å, β = 134.84 °
Ni ×4; neighbours 4 Sb at 2.52 Å, 2 Sn at 2.55 Å
Ni ×4; neighbours 5 Sb at 2.53 Å, 1 Sn at 2.58 Å
Sn ×2; neighbours 2 Ni at 2.56 Å, 5 Sb at 2.84–3.43 Å, 1 Sn at 2.96 Å
Sn ×2; neighbours 2 Ni at 2.55 Å, 1 Sn at 2.86 Å, 5 Sb at 2.94–3.46 Å
Sn ×2; neighbours 2 Ni at 2.58 Å, 2 Sn at 2.86–2.96 Å, 4 Sb at 3.40–3.45 Å
Sb ×2; neighbours 2 Ni at 2.54 Å, 2 Sn at 2.84–2.94 Å
Sb ×4; neighbours 2 Ni at 2.53 Å, 2 Sb at 2.88–2.99 Å, 1 Sn at 3.41 Å
Sb ×4; neighbours 2 Ni at 2.52 Å, 2 Sb at 2.88–2.97 Å, 2 Sn at 3.40–3.44 Å
Sb ×4; neighbours 2 Ni at 2.53 Å, 2 Sb at 2.92–2.98 Å, 2 Sn at 3.43–3.45 Å
Sb ×4; neighbours 2 Ni at 2.52 Å, 2 Sb at 2.90–2.98 Å, 1 Sn at 3.46 Å
Volume 374.1 Å³ per formula unit, formation energy -277 kJ/mol

Mg6NiSb polymorphs (±7 meV/atom)

A) Pm, 163.6 Å³ per formula unit, relative energy 0 meV/atom
   Mg: 6 Mg at 2.92–3.04 Å, 2 Ni at 3.00–3.12 Å, 2 Sb at 3.16–3.29 Å
   Mg: 1 Ni at 2.67 Å, 8 Mg at 2.97–3.30 Å, 2 Sb at 3.07–3.20 Å
   Mg: 9 Mg at 2.84–3.31 Å, 2 Ni at 3.02 Å, 2 Sb at 3.34 Å
   Mg: 2 Ni at 2.77 Å, 7 Mg at 2.88–3.35 Å, 2 Sb at 2.97 Å
   Mg: 9 Mg at 2.84–3.35 Å, 2 Ni at 2.85 Å
   Mg: 9 Mg at 2.88–3.31 Å, 2 Sb at 2.96 Å
   Ni: 9 Mg at 2.67–3.12 Å, 1 Sb at 2.70 Å
   Sb: 1 Ni at 2.70 Å, 10 Mg at 2.96–3.34 Å
B) Amm2, 164.9 Å³ per formula unit, relative energy 6 meV/atom
   Mg: 1 Ni at 2.62 Å, 8 Mg at 2.98–3.22 Å, 2 Sb at 3.05 Å
   Mg: 10 Mg at 3.02–3.22 Å, 2 Ni at 3.12 Å
   Mg: 2 Ni at 2.81 Å, 8 Mg at 2.88–3.26 Å, 2 Sb at 3.03–3.34 Å
   Mg: 10 Mg at 3.01–3.26 Å, 2 Sb at 3.07 Å
   Ni: 8 Mg at 2.62–3.12 Å
   Sb: 10 Mg at 3.03–3.34 Å

JNiSb (P6_3/mmc), J = La, Pr, Nd and Sm (±0.05 eV/atom)

- LaNiSb: a 4.392 Å, c 8.390 Å, volume per formula unit 70.1 Å³, J–Ni distance 3.29 Å, formation energy from the elements -1.008 eV/atom
- PrNiSb: a 4.359 Å, c 8.116 Å, volume per formula unit 66.8 Å³, J–Ni distance 3.23 Å, formation energy from the elements -1.009 eV/atom
- NdNiSb: a 4.351 Å, c 8.040 Å, volume per formula unit 65.9 Å³, J–Ni distance 3.22 Å, formation energy from the elements -1.003 eV/atom
- SmNiSb: a 4.336 Å, c 7.926 Å, volume per formula unit 64.5 Å³, J–Ni distance 3.19 Å, formation energy from the elements -0.990 eV/atom

ZNiSb2 (P4/nmm), Z = La, Pr, Nd, Sm, Tb, Dy and Ho (±5 kJ/mol per atom)

- LaNiSb2: a 4.370 Å, c 10.005 Å, volume per formula unit 95.5 Å³, formation energy from the elements −348 kJ/mol
- PrNiSb2: a 4.340 Å, c 9.709 Å, volume per formula unit 91.4 Å³, formation energy from the elements −344 kJ/mol
- NdNiSb2: a 4.330 Å, c 9.648 Å, volume per formula unit 90.5 Å³, formation energy from the elements −341 kJ/mol
- SmNiSb2: a 4.315 Å, c 9.540 Å, volume per formula unit 88.8 Å³, formation energy from the elements −334 kJ/mol
- TbNiSb2: a 4.298 Å, c 9.358 Å, volume per formula unit 86.4 Å³, formation energy from the elements −322 kJ/mol
- DyNiSb2: a 4.294 Å, c 9.309 Å, volume per formula unit 85.8 Å³, formation energy from the elements −320 kJ/mol
- HoNiSb2: a 4.290 Å, c 9.261 Å, volume per formula unit 85.2 Å³, formation energy from the elements −317 kJ/mol

MnNiSb polymorphs (±1.9 kJ/mol)

1) F-43m, 52.4 Å³ per formula unit, relative energy 124.8 kJ/mol; a = 5.938 Å
   Mn (0.000, 0.000, 0.000): 4 Sb at 2.57 Å, 4 Ni at 2.57 Å
   Ni (0.250, 0.750, 0.750): 4 Mn at 2.57 Å, 6 Sb at 2.97 Å
   Sb (0.750, 0.750, 0.750): 4 Mn at 2.57 Å, 6 Ni at 2.97 Å

2) F-43m, 51.2 Å³ per formula unit, relative energy 0.0 kJ/mol; a = 5.894 Å
   Mn (0.000, 0.000, 0.000): 4 Ni at 2.55 Å, 6 Sb at 2.95 Å
   Ni (0.750, 0.250, 0.750): 4 Mn at 2.55 Å, 4 Sb at 2.55 Å
   Sb (0.500, 0.500, 0.500): 4 Ni at 2.55 Å, 6 Mn at 2.95 Å